# Relaxed crystal structures (calculated, ±3 kJ/mol per atom)

Nd2MoO6
Space group I4_1/acd (No. 142), 72 atoms in the conventional cell
Cell: a = 5.620 Å, c = 31.438 Å
Nd ×16; neighbours 8 O at 2.30–2.62 Å
Mo ×8; neighbours 4 O at 1.78 Å
O ×16; neighbours 4 Nd at 2.30–2.34 Å
O ×32; neighbours 1 Mo at 1.78 Å, 2 Nd at 2.61 Å
Volume 124.1 Å³ per formula unit, formation energy -2716 kJ/mol

---

Nd2Mo8O45
Space group P1 (No. 1), 55 atoms in the conventional cell
Cell: a = 9.214 Å, b = 9.876 Å, c = 10.290 Å, α = 103.42 °, β = 114.06 °, γ = 90.25 °
Nd ×1; neighbours 8 O at 2.31–2.81 Å
Nd ×1; neighbours 8 O at 2.30–2.84 Å
Mo ×1; neighbours 6 O at 1.74–2.26 Å
Mo ×1; neighbours 6 O at 1.74–2.26 Å
Mo ×1; neighbours 6 O at 1.68–2.50 Å
Mo ×1; neighbours 6 O at 1.68–2.49 Å
Mo ×1; neighbours 6 O at 1.69–2.26 Å
Mo ×1; neighbours 6 O at 1.69–2.26 Å
Mo ×1; neighbours 6 O at 1.69–2.24 Å
Mo ×1; neighbours 6 O at 1.69–2.23 Å
O ×1; neighbours 1 Mo at 1.78 Å, 1 Nd at 2.33 Å
O ×1; neighbours 1 Mo at 1.78 Å, 1 Nd at 2.33 Å
O ×1; neighbours 4 Mo at 2.00–2.49 Å
O ×1; neighbours 4 Mo at 1.99–2.50 Å
O ×1; neighbours 3 Mo at 1.86–2.22 Å
O ×1; neighbours 3 Mo at 1.86–2.21 Å
O ×1; neighbours 2 Mo at 1.94–2.08 Å, 1 Nd at 2.34 Å
O ×1; neighbours 2 Mo at 1.95–2.07 Å, 1 Nd at 2.33 Å
O ×1; neighbours 2 Mo at 1.88 Å
O ×1; neighbours 2 Mo at 1.82–2.01 Å
O ×1; neighbours 2 Mo at 1.82–2.00 Å
O ×1; neighbours 1 Mo at 1.75 Å, 1 Nd at 2.36 Å
O ×1; neighbours 1 Mo at 1.75 Å, 1 Nd at 2.37 Å
O ×1; neighbours 3 Mo at 1.86–2.26 Å
O ×1; neighbours 3 Mo at 1.85–2.26 Å
O ×1; neighbours 1 Mo at 1.74 Å, 1 Nd at 2.44 Å
O ×1; neighbours 1 Mo at 1.74 Å, 1 Nd at 2.44 Å
O ×1; neighbours 1 Mo at 1.69 Å
O ×1; neighbours 1 Mo at 1.69 Å
O ×1; neighbours 1 Mo at 1.76 Å, 1 Nd at 2.31 Å
O ×1; neighbours 1 Mo at 1.75 Å, 1 Nd at 2.30 Å
O ×1; neighbours 2 Mo at 1.75–2.26 Å
O ×1; neighbours 2 Mo at 1.75–2.26 Å
O ×1; neighbours 1 Mo at 1.68 Å
O ×1; neighbours 1 Mo at 1.68 Å
O ×1; neighbours 1 Mo at 1.69 Å
O ×1; neighbours 1 Mo at 1.69 Å
O ×1; neighbours 1 O at 1.20 Å, 1 Nd at 2.84 Å
O ×1; neighbours 1 O at 1.20 Å, 1 Nd at 2.81 Å
O ×1; neighbours 1 O at 1.29 Å, 1 Nd at 2.68 Å
O ×1; neighbours 1 O at 1.29 Å, 1 Nd at 2.69 Å
O ×1; neighbours 2 O at 1.25–1.28 Å
O ×1; neighbours 2 O at 1.25–1.28 Å
O ×1; neighbours 1 O at 1.21 Å
O ×1; neighbours 1 O at 1.21 Å
O ×1; neighbours 1 O at 1.28 Å, 1 Nd at 2.73 Å
O ×1; neighbours 1 O at 1.28 Å, 1 Nd at 2.73 Å
O ×1; neighbours 1 O at 1.25 Å
O ×1; neighbours 1 O at 1.25 Å
O ×1; neighbours 2 O at 1.24–1.29 Å
O ×1; neighbours 2 O at 1.24–1.29 Å
O ×1; neighbours 1 O at 1.20 Å
O ×1; neighbours 1 O at 1.20 Å
O ×1; neighbours 1 O at 1.24 Å
O ×1; neighbours 1 O at 1.24 Å
Volume 826.5 Å³ per formula unit, formation energy -7288 kJ/mol

---

Nd16Mo21O56
Space group P2_1/c (No. 14), 186 atoms in the conventional cell
Cell: a = 13.327 Å, b = 13.307 Å, c = 13.171 Å, β = 100.56 °
Nd ×4; neighbours 10 O at 2.29–3.24 Å
Nd ×4; neighbours 9 O at 2.28–2.85 Å
Nd ×4; neighbours 11 O at 2.34–3.30 Å
Nd ×4; neighbours 9 O at 2.35–3.19 Å
Nd ×4; neighbours 9 O at 2.25–3.01 Å
Nd ×4; neighbours 8 O at 2.20–2.97 Å
Nd ×4; neighbours 9 O at 2.30–3.04 Å
Nd ×4; neighbours 8 O at 2.29–3.18 Å
Mo ×4; neighbours 5 O at 1.93–2.22 Å, 4 Mo at 2.64–2.79 Å
Mo ×4; neighbours 5 O at 1.95–2.17 Å, 4 Mo at 2.64–2.72 Å
Mo ×4; neighbours 5 O at 2.04–2.11 Å, 5 Mo at 2.66–2.79 Å
Mo ×4; neighbours 5 O at 1.96–2.10 Å, 5 Mo at 2.66–2.75 Å
Mo ×4; neighbours 4 O at 2.01–2.05 Å, 7 Mo at 2.70–2.81 Å
Mo ×4; neighbours 5 O at 1.95–2.15 Å, 4 Mo at 2.60–2.77 Å
Mo ×4; neighbours 5 O at 1.97–2.16 Å, 4 Mo at 2.60–2.72 Å
Mo ×4; neighbours 5 O at 2.03–2.10 Å, 5 Mo at 2.60–2.77 Å
Mo ×4; neighbours 5 O at 1.96–2.10 Å, 5 Mo at 2.60–2.71 Å
Mo ×4; neighbours 4 O at 2.03–2.08 Å, 7 Mo at 2.70–2.85 Å
Mo ×2; neighbours 6 O at 1.93–2.01 Å
O ×4; neighbours 2 Mo at 1.93–2.07 Å, 2 Nd at 2.77–2.85 Å
O ×4; neighbours 2 Mo at 2.04 Å, 2 Nd at 2.34–2.46 Å
O ×4; neighbours 2 Mo at 2.00–2.05 Å, 2 Nd at 2.41–2.47 Å
O ×4; neighbours 2 Mo at 2.01 Å, 4 Nd at 2.60–3.30 Å
O ×4; neighbours 2 Mo at 1.93–2.22 Å, 2 Nd at 2.44–2.64 Å
O ×4; neighbours 2 Mo at 2.01–2.08 Å, 2 Nd at 2.40–2.55 Å
O ×4; neighbours 2 Mo at 1.97–2.06 Å, 2 Nd at 2.46–3.04 Å
O ×4; neighbours 2 Mo at 1.95–2.01 Å, 2 Nd at 2.25–3.03 Å
O ×4; neighbours 2 Mo at 2.01–2.17 Å, 3 Nd at 2.36–2.91 Å
O ×4; neighbours 3 Mo at 2.05–2.11 Å, 2 Nd at 2.53–2.78 Å
O ×4; neighbours 3 Mo at 2.03–2.10 Å, 1 Nd at 2.33 Å
O ×4; neighbours 1 Mo at 2.05 Å, 3 Nd at 2.33–2.44 Å
O ×4; neighbours 1 Mo at 1.96 Å, 3 Nd at 2.28–2.97 Å
O ×4; neighbours 2 Mo at 1.95–2.07 Å, 3 Nd at 2.66–3.19 Å
O ×4; neighbours 2 Mo at 2.01–2.03 Å, 2 Nd at 2.44–2.46 Å
O ×4; neighbours 2 Mo at 2.01 Å, 2 Nd at 2.36–2.43 Å
O ×4; neighbours 2 Mo at 1.97–1.99 Å, 3 Nd at 2.70–3.12 Å
O ×4; neighbours 1 Mo at 2.15 Å, 4 Nd at 2.36–2.69 Å
O ×4; neighbours 2 Mo at 1.99–2.05 Å, 3 Nd at 2.42–3.24 Å
O ×4; neighbours 2 Mo at 1.99–2.07 Å, 2 Nd at 2.33–2.60 Å
O ×4; neighbours 2 Mo at 2.01–2.07 Å, 2 Nd at 2.37–2.44 Å
O ×4; neighbours 2 Mo at 2.00–2.16 Å, 3 Nd at 2.35–3.19 Å
O ×4; neighbours 3 Mo at 2.06–2.10 Å, 3 Nd at 2.59–3.07 Å
O ×4; neighbours 3 Mo at 2.08–2.10 Å, 2 Nd at 2.58 Å
O ×4; neighbours 1 Mo at 2.04 Å, 3 Nd at 2.20–2.65 Å
O ×4; neighbours 1 Mo at 1.96 Å, 3 Nd at 2.30–2.35 Å
O ×4; neighbours 4 Nd at 2.25–2.73 Å
O ×4; neighbours 4 Nd at 2.29–2.56 Å
Volume 1148.1 Å³ per formula unit, formation energy -24663 kJ/mol

---

Nd2Mo4O15
Space group P-1 (No. 2), 63 atoms in the conventional cell
Cell: a = 9.427 Å, b = 10.973 Å, c = 11.518 Å, α = 104.35 °, β = 109.55 °, γ = 108.84 °
Nd ×2; neighbours 8 O at 2.35–2.51 Å
Nd ×2; neighbours 8 O at 2.35–2.56 Å
Nd ×2; neighbours 8 O at 2.33–2.69 Å
Mo ×2; neighbours 5 O at 1.74–2.25 Å
Mo ×2; neighbours 4 O at 1.76–1.79 Å
Mo ×2; neighbours 6 O at 1.71–2.19 Å
Mo ×2; neighbours 4 O at 1.75–1.79 Å
Mo ×2; neighbours 4 O at 1.75–1.78 Å
Mo ×2; neighbours 4 O at 1.74–1.79 Å
O ×2; neighbours 1 Mo at 1.82 Å, 2 Nd at 2.40–2.46 Å
O ×2; neighbours 2 Mo at 1.74–2.19 Å
O ×2; neighbours 1 Mo at 1.79 Å, 2 Nd at 2.40–2.44 Å
O ×2; neighbours 1 Mo at 1.76 Å, 1 Nd at 2.42 Å
O ×2; neighbours 1 Mo at 1.76 Å, 1 Nd at 2.41 Å
O ×2; neighbours 2 Mo at 1.84–2.25 Å, 1 Nd at 2.43 Å
O ×2; neighbours 1 Mo at 1.71 Å, 1 Nd at 2.41 Å
O ×2; neighbours 1 Mo at 1.75 Å, 1 Nd at 2.35 Å
O ×2; neighbours 1 Mo at 1.72 Å, 1 Nd at 2.41 Å
O ×2; neighbours 1 Mo at 1.76 Å, 1 Nd at 2.35 Å
O ×2; neighbours 1 Mo at 1.75 Å, 1 Nd at 2.39 Å
O ×2; neighbours 1 Mo at 1.74 Å, 1 Nd at 2.39 Å
O ×2; neighbours 1 Mo at 1.76 Å, 1 Nd at 2.33 Å
O ×2; neighbours 1 Mo at 1.79 Å, 2 Nd at 2.44–2.50 Å
O ×2; neighbours 1 Mo at 1.78 Å, 2 Nd at 2.52–2.69 Å
O ×2; neighbours 1 Mo at 1.74 Å, 1 Nd at 2.42 Å
O ×2; neighbours 1 Mo at 1.78 Å, 2 Nd at 2.51–2.56 Å
O ×2; neighbours 2 Mo at 1.79–2.03 Å
O ×1; neighbours 2 Mo at 1.86 Å
O ×2; neighbours 1 Mo at 1.75 Å, 1 Nd at 2.40 Å
O ×2; neighbours 2 Mo at 1.78–2.09 Å
O ×2; neighbours 1 Mo at 1.75 Å, 1 Nd at 2.45 Å
O ×2; neighbours 1 Mo at 1.76 Å, 1 Nd at 2.46 Å
Volume 324.8 Å³ per formula unit, formation energy -5052 kJ/mol

---

NdMo6O12
Space group I4/m (No. 87), 76 atoms in the conventional cell
Cell: a = 9.853 Å, c = 8.572 Å
Nd ×4; neighbours 12 O at 2.35–3.30 Å
Mo ×8; neighbours 6 O at 2.01–2.11 Å, 4 Mo at 2.55–2.89 Å
Mo ×16; neighbours 6 O at 2.00–2.10 Å, 4 Mo at 2.55–2.89 Å
O ×16; neighbours 3 Mo at 2.05–2.08 Å, 1 Nd at 2.35 Å
O ×16; neighbours 3 Mo at 2.01–2.03 Å, 1 Nd at 3.30 Å
O ×8; neighbours 3 Mo at 2.00–2.02 Å
O ×8; neighbours 3 Mo at 2.10 Å, 2 Nd at 2.66 Å
Volume 208.1 Å³ per formula unit, formation energy -4066 kJ/mol

---

Nd2PtMo6O38
Space group C2/c (No. 15), 188 atoms in the conventional cell
Cell: a = 15.700 Å, b = 10.442 Å, c = 16.509 Å, β = 95.94 °
Nd ×8; neighbours 8 O at 2.32–3.32 Å
Mo ×8; neighbours 6 O at 1.73–2.37 Å
Mo ×8; neighbours 6 O at 1.68–2.33 Å
Mo ×8; neighbours 6 O at 1.75–2.20 Å
Pt ×4; neighbours 6 O at 1.96–2.00 Å
O ×8; neighbours 1 Pt at 1.96 Å, 2 Mo at 2.33–2.37 Å
O ×8; neighbours 1 Pt at 2.00 Å, 2 Mo at 2.06–2.14 Å
O ×8; neighbours 1 Pt at 2.00 Å, 2 Mo at 2.04–2.20 Å
O ×8; neighbours 2 Mo at 1.89–2.18 Å, 1 Nd at 2.32 Å
O ×8; neighbours 2 Mo at 1.84–2.01 Å
O ×8; neighbours 2 Mo at 1.81–2.03 Å
O ×8; neighbours 1 Mo at 1.75 Å, 1 Nd at 2.43 Å
O ×8; neighbours 1 Mo at 1.76 Å, 1 Nd at 2.35 Å
O ×8; neighbours 1 Mo at 1.76 Å, 1 Nd at 2.36 Å
O ×8; neighbours 1 Mo at 1.68 Å
O ×8; neighbours 1 Mo at 1.73 Å, 1 Nd at 2.50 Å
O ×8; neighbours 1 Mo at 1.76 Å, 1 Nd at 2.32 Å
O ×8; neighbours 1 O at 1.29 Å, 1 Nd at 2.63 Å
O ×8; neighbours 1 O at 1.19 Å
O ×8; neighbours 1 O at 1.21 Å
O ×8; neighbours 2 O at 1.24–1.29 Å, 1 Nd at 3.32 Å
O ×8; neighbours 1 O at 1.21 Å
O ×8; neighbours 1 O at 1.24 Å
O ×8; neighbours 1 O at 1.19 Å
Volume 673.0 Å³ per formula unit, formation energy -6044 kJ/mol

---

RbNdMo2O8
Space group Pbcn (No. 60), 48 atoms in the conventional cell
Cell: a = 5.159 Å, b = 18.648 Å, c = 8.169 Å
Rb ×4; neighbours 10 O at 2.80–3.72 Å
Nd ×4; neighbours 8 O at 2.35–2.57 Å
Mo ×8; neighbours 5 O at 1.72–2.74 Å
O ×8; neighbours 1 Mo at 1.76 Å, 1 Nd at 2.39 Å, 1 Rb at 3.42 Å
O ×8; neighbours 2 Mo at 1.79–2.74 Å, 1 Nd at 2.35 Å, 1 Rb at 2.97 Å
O ×8; neighbours 1 Mo at 1.84 Å, 2 Nd at 2.47–2.57 Å
O ×8; neighbours 1 Mo at 1.72 Å, 3 Rb at 2.80–3.72 Å
Volume 196.5 Å³ per formula unit, formation energy -2950 kJ/mol

---

NdMoReO8
Space group P2_1/c (No. 14), 44 atoms in the conventional cell
Cell: a = 6.143 Å, b = 9.730 Å, c = 13.051 Å, β = 111.55 °
Nd ×4; neighbours 8 O at 2.32–2.68 Å
Re ×4; neighbours 4 O at 1.72–1.74 Å
Mo ×4; neighbours 4 O at 1.76 Å
O ×4; neighbours 1 Re at 1.74 Å, 1 Nd at 2.46 Å
O ×4; neighbours 1 Mo at 1.76 Å, 1 Nd at 2.35 Å
O ×4; neighbours 1 Re at 1.73 Å, 1 Nd at 2.56 Å
O ×4; neighbours 1 Mo at 1.76 Å, 1 Nd at 2.33 Å
O ×4; neighbours 1 Re at 1.73 Å, 1 Nd at 2.51 Å
O ×4; neighbours 1 Mo at 1.76 Å, 1 Nd at 2.32 Å
O ×4; neighbours 1 Mo at 1.76 Å, 1 Nd at 2.35 Å
O ×4; neighbours 1 Re at 1.72 Å, 1 Nd at 2.68 Å
Volume 181.4 Å³ per formula unit, formation energy -2464 kJ/mol


# Relaxed crystal structures (±5 kJ/mol per atom)

### Nd2Fe20Mo4N
Space group C2/m (No. 12), 54 atoms in the conventional cell
Cell: a = 12.222 Å, b = 4.815 Å, c = 12.205 Å, β = 90.13 °
Nd ×2 at 0.0000 0.0000 0.5000; neighbours 2 N at 2.41 Å, 18 Fe at 3.08–3.31 Å, 2 Mo at 3.11 Å
Nd ×2 at 0.5000 0.0000 0.0000; neighbours 18 Fe at 3.05–3.28 Å, 2 Mo at 3.11 Å, 2 Nd at 4.82 Å
Fe ×4 at 0.8893 0.5000 0.6112; neighbours 1 N at 1.92 Å, 8 Fe at 2.49–2.73 Å, 2 Mo at 2.70 Å, 2 Nd at 3.08 Å
Fe ×4 at 0.8915 0.0000 0.1076; neighbours 8 Fe at 2.47–2.74 Å, 2 Mo at 2.71 Å, 2 Nd at 3.05 Å
Fe ×4 at 0.8841 0.0000 0.8861; neighbours 8 Fe at 2.46–2.74 Å, 2 Mo at 2.66 Å, 2 Nd at 3.12 Å
Fe ×4 at 0.8892 0.5000 0.3875; neighbours 1 N at 1.93 Å, 8 Fe at 2.50–2.73 Å, 2 Mo at 2.68 Å, 2 Nd at 3.08 Å
Fe ×8 at 0.9991 0.7506 0.7530; neighbours 8 Fe at 2.40–2.66 Å, 2 Mo at 2.65 Å, 2 Nd at 3.25–3.31 Å
Fe ×4 at 0.7500 0.7500 0.5000; neighbours 8 Fe at 2.41–2.65 Å, 2 Mo at 2.66 Å, 2 Nd at 3.28 Å
Fe ×4 at 0.7500 0.2500 0.0000; neighbours 8 Fe at 2.41–2.64 Å, 2 Mo at 2.64 Å, 2 Nd at 3.28 Å
Fe ×4 at 0.6782 0.0000 0.8209; neighbours 9 Fe at 2.43–2.70 Å, 4 Mo at 2.95 Å, 1 Nd at 3.09 Å
Fe ×4 at 0.6808 0.5000 0.3197; neighbours 9 Fe at 2.43–2.69 Å, 4 Mo at 2.95 Å, 1 Nd at 3.12 Å
Mo ×4 at 0.6793 0.5000 0.6813; neighbours 1 Mo at 2.40 Å, 12 Fe at 2.66–2.95 Å, 1 Nd at 3.11 Å
Mo ×4 at 0.6815 0.0000 0.1796; neighbours 1 Mo at 2.40 Å, 12 Fe at 2.64–2.96 Å, 1 Nd at 3.11 Å
N ×2 at 0.5000 0.0000 0.5000; neighbours 4 Fe at 1.92 Å, 2 Nd at 2.41 Å
Volume 359.1 Å³ per formula unit, formation energy -20 kJ/mol

---

### PtAsP
Space group P2_13 (No. 198), 12 atoms in the conventional cell
Cell: a = 5.820 Å
As ×4 at 0.1147 0.8853 0.3853; neighbours 1 P at 2.30 Å, 3 Pt at 2.48 Å
P ×4 at 0.8863 0.1137 0.6137; neighbours 1 As at 2.30 Å, 3 Pt at 2.39 Å
Pt ×4 at 0.4917 0.5083 0.0083; neighbours 3 P at 2.39 Å, 3 As at 2.48 Å
Volume 49.3 Å³ per formula unit, formation energy -186 kJ/mol


# Relaxed crystal structure (±0.03 eV/atom)

### Ba6Cu6Nd3TiMo2O24
Space group C2/m (No. 12), 84 atoms in the conventional cell
Cell: a = 16.649 Å, b = 5.548 Å, c = 12.984 Å, β = 115.31 °
Ba ×4; neighbours 12 O at 2.77–3.00 Å
Ba ×4; neighbours 12 O at 2.76–3.00 Å
Ba ×4; neighbours 12 O at 2.80–2.98 Å
Nd ×2; neighbours 8 O at 2.46 Å
Nd ×4; neighbours 8 O at 2.46 Å
Ti ×2; neighbours 6 O at 1.89–2.00 Å
Cu ×4; neighbours 5 O at 1.98–2.30 Å
Cu ×4; neighbours 5 O at 1.96–2.37 Å
Cu ×4; neighbours 5 O at 1.96–2.37 Å
Mo ×4; neighbours 6 O at 1.88–1.98 Å
O ×8; neighbours 2 Cu at 1.96 Å, 2 Nd at 2.47 Å, 2 Ba at 2.87–2.89 Å
O ×8; neighbours 2 Cu at 1.96 Å, 2 Nd at 2.46 Å, 2 Ba at 2.91 Å
O ×8; neighbours 2 Cu at 1.96 Å, 2 Nd at 2.46 Å, 2 Ba at 2.87–2.89 Å
O ×4; neighbours 2 Mo at 1.98 Å, 4 Ba at 3.00 Å
O ×8; neighbours 1 Mo at 1.91 Å, 1 Ti at 2.00 Å, 4 Ba at 2.97 Å
O ×4; neighbours 1 Ti at 1.89 Å, 1 Cu at 2.30 Å, 4 Ba at 2.76–2.80 Å
O ×4; neighbours 1 Mo at 1.88 Å, 1 Cu at 2.37 Å, 4 Ba at 2.78–2.85 Å
O ×4; neighbours 1 Mo at 1.88 Å, 1 Cu at 2.37 Å, 4 Ba at 2.78–2.85 Å
Volume 542.1 Å³ per formula unit, formation energy -2.527 eV/atom


# Solid-state reactions, energies at 0 K

2 NdN + Lu2O3 -> Nd2O3 + 2 LuN
Formation energies (kcal/mol): NdN -72.8; Lu2O3 -458.3; Nd2O3 -431.8; LuN -92.4.
ΔE = 1×(-431.8) + 2×(-92.4) − 2×(-72.8) − 1×(-458.3) ≈ -13 ± 7 kcal/mol

Na2O + ZnBr2 -> 2 NaBr + ZnO
Formation energies (kcal/mol): Na2O -99; ZnBr2 -77; NaBr -85; ZnO -84.
ΔE = 2×(-85) + 1×(-84) − 1×(-99) − 1×(-77) = -78 ± 2 kcal/mol

MgS + ZnCl2 -> MgCl2 + ZnS
Formation energies (kcal/mol): MgS -81; ZnCl2 -100; MgCl2 -154; ZnS -48.
ΔE = 1×(-154) + 1×(-48) − 1×(-81) − 1×(-100) = -21 ± 3 kcal/mol